# Crystal structure (calculated, ±1.2 kcal/mol per atom)

ZrCrP
Space group Pnma (No. 62), 12 atoms in the conventional cell
Cell: a = 6.409 Å, b = 3.617 Å, c = 7.620 Å
Zr ×4 at 0.5348 0.2500 0.6725
Cr ×4 at 0.6348 0.2500 0.0564
P ×4 at 0.7667 0.2500 0.3662
Volume 44.2 Å³ per formula unit, formation energy -70 kcal/mol

---

# Crystal structures (±0.05 eV per atom)

ZrCr5P3
Space group P2_1/m (No. 11), 18 atoms in the conventional cell
Cell: a = 6.974 Å, b = 3.603 Å, c = 9.442 Å, β = 100.62 °
Zr ×2 at 0.1927 0.2500 0.7800; neighbours 6 P at 2.75–2.78 Å, 12 Cr at 3.08–3.55 Å, 2 Zr at 3.60 Å
Cr ×2 at 0.6832 0.2500 0.7246; neighbours 5 P at 2.48–2.51 Å, 8 Cr at 2.68–2.87 Å, 2 Zr at 3.49–3.55 Å
Cr ×2 at 0.5409 0.7500 0.9184; neighbours 4 P at 2.30–2.34 Å, 5 Cr at 2.50–2.87 Å, 3 Zr at 3.10 Å
Cr ×2 at 0.9159 0.7500 0.9151; neighbours 4 P at 2.30–2.33 Å, 5 Cr at 2.55–2.83 Å, 3 Zr at 3.08–3.11 Å
Cr ×2 at 0.6233 0.7500 0.4931; neighbours 4 P at 2.34–2.38 Å, 8 Cr at 2.51–3.47 Å, 1 Zr at 3.08 Å
Cr ×2 at 0.8757 0.2500 0.4943; neighbours 4 P at 2.37–2.43 Å, 6 Cr at 2.49–3.47 Å, 3 Zr at 3.12–3.16 Å
P ×2 at 0.0939 0.2500 0.3298; neighbours 7 Cr at 2.30–2.49 Å, 2 Zr at 2.75 Å
P ×2 at 0.5716 0.2500 0.3264; neighbours 7 Cr at 2.30–2.51 Å, 2 Zr at 2.75 Å
P ×2 at 0.7501 0.2500 0.9919; neighbours 7 Cr at 2.33–2.48 Å, 2 Zr at 2.78 Å
Volume 116.6 Å³ per formula unit, formation energy -5.67 eV per formula unit

CrPd3
Space group Pm-3m (No. 221), 4 atoms in the conventional cell
Cell: a = 3.853 Å
Cr ×1 at 0.5000 0.5000 0.5000; neighbours 12 Pd at 2.72 Å
Pd ×3 at 0.5000 0.0000 0.0000; neighbours 4 Cr at 2.72 Å, 8 Pd at 2.72 Å
Volume 57.2 Å³ per formula unit, formation energy -0.50 eV per formula unit

CrPd
Space group R-3m (No. 166), 6 atoms in the conventional cell
Cell: a = 2.750 Å, c = 13.002 Å
Cr ×3 at 0.0000 0.0000 0.0000; neighbours 6 Pd at 2.69 Å, 6 Cr at 2.75 Å
Pd ×3 at 0.3333 0.6667 0.1667; neighbours 6 Cr at 2.69 Å, 6 Pd at 2.75 Å
Volume 28.4 Å³ per formula unit, formation energy 0.14 eV per formula unit

SrCrPd2
Space group F-43m (No. 216), 16 atoms in the conventional cell
Cell: a = 6.743 Å
Sr ×4 at 0.7500 0.2500 0.2500; neighbours 10 Pd at 2.92–3.37 Å, 4 Cr at 2.92 Å, 12 Sr at 4.77 Å
Cr ×4 at 0.0000 0.0000 0.0000; neighbours 4 Sr at 2.92 Å, 10 Pd at 2.92–3.37 Å
Pd ×4 at 0.0000 0.0000 0.5000; neighbours 4 Pd at 2.92 Å, 4 Sr at 2.92 Å, 6 Cr at 3.37 Å
Pd ×4 at 0.2500 0.7500 0.7500; neighbours 4 Pd at 2.92 Å, 4 Cr at 2.92 Å, 6 Sr at 3.37 Å
Volume 76.7 Å³ per formula unit, formation energy 0.45 eV per formula unit

Pm3Cr
Space group Immm (No. 71), 8 atoms in the conventional cell
Cell: a = 3.701 Å, b = 5.404 Å, c = 11.185 Å
Pm ×4 at 0.0000 0.0000 0.7844; neighbours 4 Cr at 3.04–4.17 Å, 11 Pm at 3.36–4.82 Å
Pm ×2 at 0.5000 0.0000 0.5000; neighbours 4 Cr at 3.27 Å, 10 Pm at 3.62–3.70 Å
Cr ×2 at 0.0000 0.5000 0.5000; neighbours 12 Pm at 3.04–4.17 Å
Volume 111.8 Å³ per formula unit, formation energy 0.86 eV per formula unit

Pr3Cr
Space group Immm (No. 71), 8 atoms in the conventional cell
Cell: a = 3.748 Å, b = 5.471 Å, c = 11.354 Å
Pr ×4 at 0.5000 0.0000 0.7161; neighbours 4 Cr at 3.09–4.23 Å, 11 Pr at 3.40–4.91 Å
Pr ×2 at 0.5000 0.5000 0.5000; neighbours 4 Cr at 3.32 Å, 10 Pr at 3.68–3.75 Å
Cr ×2 at 0.5000 0.5000 0.0000; neighbours 12 Pr at 3.09–4.23 Å
Volume 116.4 Å³ per formula unit, formation energy 0.92 eV per formula unit